Crystal structure (computed, ±0.05 eV/atom)

### Pt3Si
Space group P4/mbm (No. 127), 8 atoms in the conventional cell
Cell: a = 5.405 Å, c = 3.933 Å
Si ×2 at 0.0000 0.5000 0.5000; neighbours 8 Pt at 2.41–2.70 Å
Pt ×4 at 0.8172 0.3172 0.0000; neighbours 2 Si at 2.41 Å, 9 Pt at 2.79 Å
Pt ×2 at 0.5000 0.5000 0.5000; neighbours 4 Si at 2.70 Å, 8 Pt at 2.79 Å
Volume 57.5 Å³ per formula unit, formation energy -0.423 eV/atom